## Relaxed crystal structures (computed, ±1.2 kcal/mol per atom)

### MnPd2Sn
Space group P4/mmm (No. 123), 4 atoms in the conventional cell
Cell: a = 3.278 Å, c = 6.049 Å
Mn ×1 at 0.5000 0.5000 0.0000; neighbours 8 Pd at 2.75 Å, 2 Sn at 3.02 Å, 4 Mn at 3.28 Å
Sn ×1 at 0.5000 0.5000 0.5000; neighbours 8 Pd at 2.78 Å, 2 Mn at 3.02 Å, 4 Sn at 3.28 Å
Pd ×2 at 0.0000 0.0000 0.2447; neighbours 4 Mn at 2.75 Å, 4 Sn at 2.78 Å, 6 Pd at 2.96–3.28 Å
Volume 65.0 Å³ per formula unit, formation energy -45 kcal/mol
Same arrangement of atoms: TiFe2Al, ZrPd2In, TiPd2In, ScPd2In

### MnTcPd
Space group F-43m (No. 216), 12 atoms in the conventional cell
Cell: a = 5.751 Å
Mn ×4 at 0.2500 0.2500 0.7500; neighbours 4 Tc at 2.49 Å, 4 Pd at 2.49 Å
Tc ×4 at 0.5000 0.0000 0.0000; neighbours 4 Mn at 2.49 Å, 6 Pd at 2.88 Å
Pd ×4 at 0.0000 0.5000 0.5000; neighbours 4 Mn at 2.49 Å, 6 Tc at 2.88 Å
Volume 47.6 Å³ per formula unit, formation energy 37 kcal/mol
Same arrangement of atoms: NbRuAs, VPtSn, MgAgSb, ScNiSb

### MnPd2Tl
Space group I-4m2 (No. 119), 8 atoms in the conventional cell
Cell: a = 3.913 Å, c = 8.562 Å
Mn ×2 at 0.5000 0.0000 0.2500; neighbours 8 Pd at 2.77–2.90 Å, 4 Tl at 2.90 Å
Tl ×2 at 0.5000 0.5000 0.0000; neighbours 8 Pd at 2.77–2.90 Å, 4 Mn at 2.90 Å
Pd ×2 at 0.0000 0.5000 0.2500; neighbours 4 Mn at 2.77 Å, 4 Pd at 2.90 Å, 4 Tl at 2.90 Å
Pd ×2 at 0.0000 0.0000 0.0000; neighbours 4 Tl at 2.77 Å, 4 Pd at 2.90 Å, 4 Mn at 2.90 Å
Volume 65.5 Å³ per formula unit, formation energy -31 kcal/mol
Same arrangement of atoms: AgAu2Ge, Mg2CdSn, Ni2AlGa, FeIr2Al

### MnPd2Zn
Space group Fm-3m (No. 225), 16 atoms in the conventional cell
Cell: a = 6.122 Å
Mn ×4 at 0.0000 0.5000 0.5000; neighbours 8 Pd at 2.65 Å, 6 Zn at 3.06 Å
Zn ×4 at 0.0000 0.0000 0.5000; neighbours 8 Pd at 2.65 Å, 6 Mn at 3.06 Å
Pd ×8 at 0.7500 0.2500 0.2500; neighbours 4 Zn at 2.65 Å, 4 Mn at 2.65 Å, 6 Pd at 3.06 Å
Volume 57.4 Å³ per formula unit, formation energy -52 kcal/mol
Same arrangement of atoms: KNa2Bi, Sc2RuIr, TaNbW2, LiNi2As

### PmMn3
Space group P6_3/mmc (No. 194), 8 atoms in the conventional cell
Cell: a = 6.155 Å, c = 4.728 Å
Pm ×2 at 0.6667 0.3333 0.2500; neighbours 12 Mn at 3.07 Å, 8 Pm at 4.27–4.73 Å
Mn ×6 at 0.2993 0.1497 0.7500; neighbours 8 Mn at 2.76–3.39 Å, 4 Pm at 3.07 Å
Volume 77.6 Å³ per formula unit, formation energy 12 kcal/mol

### PrMn2
Space group P6_3/mmc (No. 194), 12 atoms in the conventional cell
Cell: a = 5.584 Å, c = 9.144 Å
Pr ×4 at 0.3333 0.6667 0.4389; neighbours 12 Mn at 3.27 Å, 4 Pr at 3.41–3.45 Å
Mn ×2 at 0.0000 0.0000 0.5000; neighbours 6 Mn at 2.79 Å, 6 Pr at 3.27 Å
Mn ×6 at 0.8354 0.1646 0.2500; neighbours 6 Mn at 2.76–2.83 Å, 6 Pr at 3.28 Å
Volume 61.7 Å³ per formula unit, formation energy 2 kcal/mol
Same arrangement of atoms: Be2Re, AgZn2, MgAl2, ZrMn2